Crystal structures of RbMgSbO3 (calculated, ±0.9 kcal/mol)

A) Cm, 104.3 Å³ per formula unit, relative energy 0.7 kcal/mol; a = 10.105 Å, b = 4.110 Å, c = 5.876 Å, β = 121.3 °
   Rb (0.743, 0.000, 0.724): 8 O at 2.77–3.54 Å
   Mg (0.932, 0.000, 0.388): 4 O at 1.92–2.11 Å
   Sb (0.660, 0.500, 0.146): 4 O at 1.92–2.09 Å
   O (0.706, 0.000, 0.180): 1 Mg at 1.96 Å, 2 Sb at 2.09 Å, 2 Rb at 2.89–3.02 Å
   O (0.074, 0.000, 0.768): 1 Sb at 1.92 Å, 1 Mg at 1.92 Å, 3 Rb at 2.77–3.22 Å
   O (0.888, 0.500, 0.295): 1 Sb at 1.99 Å, 2 Mg at 2.11 Å, 3 Rb at 3.13–3.54 Å
B) R3m, 130.0 Å³ per formula unit, relative energy 0.0 kcal/mol; a = 6.156 Å, c = 11.878 Å
   Rb (0.333, 0.667, 0.546): 9 O at 3.18–3.33 Å
   Mg (0.333, 0.667, 0.997): 3 O at 1.89 Å
   Sb (0.333, 0.667, 0.242): 3 O at 1.91 Å
   O (0.176, 0.353, 0.319): 1 Mg at 1.89 Å, 1 Sb at 1.91 Å, 3 Rb at 3.18–3.33 Å

---

Crystal structures of RbMnAs (±1.9 kJ/mol)

A) C2/m, 79.8 Å³ per formula unit, relative energy 0.0 kJ/mol
   Rb: 5 As at 3.46–3.76 Å, 4 Mn at 3.63 Å, 8 Rb at 3.89–4.45 Å
   Mn: 4 As at 2.65 Å, 4 Mn at 3.15 Å, 4 Rb at 3.63 Å
   As: 4 Mn at 2.65 Å, 5 Rb at 3.46–3.76 Å

B) P4/nmm, 79.9 Å³ per formula unit, relative energy 0.0 kJ/mol
   Rb: 5 As at 3.46–3.76 Å, 4 Mn at 3.63 Å, 8 Rb at 3.92–4.45 Å
   Mn: 4 As at 2.65 Å, 4 Mn at 3.15 Å, 4 Rb at 3.63 Å
   As: 4 Mn at 2.65 Å, 5 Rb at 3.46–3.76 Å

---

Crystal structures of RbMnBr3 (±0.8 kcal/mol)

1) P6_3cm, 153.2 Å³ per formula unit, energy above the lowest 0.0 kcal/mol; a = 12.736 Å, c = 6.542 Å
   Rb (0.664, 0.000, 0.811): 12 Br at 3.46–4.41 Å
   Mn (0.333, 0.667, 0.119): 6 Br at 2.67 Å
   Mn (0.000, 0.000, 0.476): 6 Br at 2.66–2.69 Å
   Br (0.331, 0.499, 0.370): 2 Mn at 2.67 Å, 4 Rb at 3.57–4.22 Å
   Br (0.834, 0.000, 0.223): 2 Mn at 2.66–2.69 Å, 4 Rb at 3.46–4.41 Å

2) P6_3/mmc, 152.5 Å³ per formula unit, energy above the lowest 0.3 kcal/mol; a = 7.406 Å, c = 6.421 Å
   Rb (0.333, 0.667, 0.750): 12 Br at 3.70–3.86 Å
   Mn (0.000, 0.000, 0.000): 6 Br at 2.67 Å
   Br (0.166, 0.332, 0.250): 2 Mn at 2.67 Å, 4 Rb at 3.70–3.86 Å

---

Crystal structures of RbMnHP3O10 (±10 kJ/mol)

A) P1, 218.4 Å³ per formula unit, relative energy 0.2 kJ/mol; a = 7.423 Å, b = 7.426 Å, c = 8.804 Å, α = 76.1 °, β = 76.3 °, γ = 70.2 °
   Rb: 11 O at 2.90–3.73 Å
   Mn: 6 O at 1.89–2.20 Å
   P: 4 O at 1.48–1.62 Å
   H: 1 O at 1.04 Å
   O: 1 to 2 P at 1.48–1.62 Å, 0 to 2 Rb at 2.90–3.73 Å, 0 to 1 H at 1.04 Å, 0 to 1 Mn at 1.89–2.20 Å

B) Cc, 217.5 Å³ per formula unit, relative energy 0.0 kJ/mol; a = 12.163 Å, b = 8.330 Å, c = 9.071 Å, β = 108.8 °
   Rb: 10 O at 2.85–3.72 Å
   Mn: 6 O at 1.90–2.15 Å
   P: 4 O at 1.49–1.61 Å
   H: 1 O at 1.04 Å
   O: 1 to 2 P at 1.49–1.61 Å, 0 to 1 Mn at 1.90–2.15 Å, 0 to 2 Rb at 2.85–3.72 Å, 0 to 1 H at 1.04 Å